# Relaxed crystal structures (calculated, from a machine-learned potential, ±1.2 kcal/mol per atom)

Mg2H2O3
Space group P-3m1 (No. 164), 7 atoms in the conventional cell
Cell: a = 3.046 Å, c = 7.337 Å
Mg ×2 at 0.3333 0.6667 0.1646; neighbours 6 O at 2.05–2.13 Å
H ×2 at 0.3333 0.6667 0.5630; neighbours 1 O at 0.96 Å
O ×2 at 0.3333 0.6667 0.6931; neighbours 1 H at 0.96 Å, 3 Mg at 2.05 Å
O ×1 at 0.0000 0.0000 0.0000; neighbours 6 Mg at 2.13 Å
Volume 58.9 Å³ per formula unit, formation energy -368 kcal/mol

---

CaSmMn4O12
Space group P4/mmm (No. 123), 18 atoms in the conventional cell
Cell: a = 5.216 Å, c = 7.404 Å
Ca ×1 at 0.0000 0.0000 0.0000; neighbours 12 O at 2.61–2.70 Å
Sm ×1 at 0.5000 0.5000 0.5000; neighbours 12 O at 2.53–2.61 Å
Mn ×4 at 0.5000 0.0000 0.7557; neighbours 6 O at 1.81–1.89 Å
O ×8 at 0.7456 0.7456 0.7381; neighbours 2 Mn at 1.85 Å, 1 Sm at 2.53 Å, 1 Ca at 2.70 Å
O ×2 at 0.5000 0.0000 0.5000; neighbours 2 Mn at 1.89 Å, 2 Sm at 2.61 Å
O ×2 at 0.5000 0.0000 0.0000; neighbours 2 Mn at 1.81 Å, 2 Ca at 2.61 Å
Volume 201.4 Å³ per formula unit, formation energy -766 kcal/mol

---

KCaLaWO6
Space group P1 (No. 1), 40 atoms in the conventional cell
Cell: a = 8.310 Å, b = 8.313 Å, c = 8.318 Å, α = 89.85 °, β = 89.54 °, γ = 89.99 °
K ×1 at 0.4766 0.5014 0.0057; neighbours 11 O at 2.56–3.55 Å
K ×1 at 0.5175 0.0044 0.5012; neighbours 10 O at 2.67–3.09 Å
K ×1 at 0.0172 0.0015 0.5033; neighbours 10 O at 2.66–3.08 Å
K ×1 at 0.9768 0.5111 0.0027; neighbours 11 O at 2.58–3.49 Å
Ca ×1 at 0.9929 0.4874 0.4734; neighbours 6 O at 2.27–2.65 Å
Ca ×1 at 0.4918 0.9791 0.9754; neighbours 6 O at 2.31–2.65 Å
Ca ×1 at 0.0756 0.9949 0.9991; neighbours 8 O at 2.29–2.97 Å
Ca ×1 at 0.5764 0.4981 0.4987; neighbours 8 O at 2.28–2.97 Å
La ×1 at 0.7671 0.2455 0.7584; neighbours 6 O at 2.30–2.52 Å
La ×1 at 0.7540 0.7659 0.2371; neighbours 6 O at 2.27–2.56 Å
La ×1 at 0.2652 0.2521 0.2558; neighbours 6 O at 2.28–2.55 Å
La ×1 at 0.2555 0.7298 0.7364; neighbours 6 O at 2.29–2.53 Å
W ×1 at 0.2459 0.7445 0.2569; neighbours 6 O at 1.87–2.01 Å
W ×1 at 0.2570 0.2467 0.7506; neighbours 6 O at 1.85–2.06 Å
W ×1 at 0.7528 0.7560 0.7453; neighbours 6 O at 1.87–2.01 Å
W ×1 at 0.7501 0.2509 0.2421; neighbours 6 O at 1.85–2.07 Å
O ×1 at 0.2929 0.7862 0.0263; neighbours 1 W at 1.98 Å, 2 Ca at 2.34–2.51 Å, 1 La at 2.48 Å, 2 K at 2.82–3.49 Å
O ×1 at 0.3070 0.1899 0.9859; neighbours 1 W at 2.06 Å, 1 La at 2.33 Å, 2 Ca at 2.33–2.52 Å, 1 K at 2.95 Å
O ×1 at 0.6886 0.7281 0.9634; neighbours 1 W at 1.90 Å, 1 La at 2.37 Å, 2 K at 2.60–3.02 Å, 1 Ca at 2.65 Å
O ×1 at 0.7208 0.3162 0.0316; neighbours 1 W at 1.85 Å, 1 La at 2.38 Å, 2 K at 2.56–2.68 Å
O ×1 at 0.2734 0.9674 0.2931; neighbours 1 W at 1.89 Å, 1 La at 2.39 Å, 2 K at 2.70–2.76 Å, 1 Ca at 2.97 Å
O ×1 at 0.6702 0.0428 0.2014; neighbours 1 W at 1.89 Å, 1 La at 2.42 Å, 1 Ca at 2.46 Å, 1 K at 2.81 Å
O ×1 at 0.2911 0.0145 0.7350; neighbours 1 W at 1.96 Å, 1 La at 2.39 Å, 2 Ca at 2.63–2.83 Å, 2 K at 2.70–3.00 Å
O ×1 at 0.6839 0.9764 0.7731; neighbours 1 W at 1.93 Å, 1 Ca at 2.31 Å, 1 La at 2.34 Å, 1 K at 2.67 Å
O ×1 at 0.0213 0.8019 0.1913; neighbours 1 W at 2.01 Å, 1 La at 2.27 Å, 1 Ca at 2.30 Å, 2 K at 2.91–3.08 Å
O ×1 at 0.9661 0.8007 0.8001; neighbours 1 W at 1.87 Å, 1 Ca at 2.49 Å, 1 La at 2.53 Å, 2 K at 2.94–3.00 Å
O ×1 at 0.9678 0.1984 0.2076; neighbours 1 W at 1.88 Å, 1 La at 2.55 Å, 1 Ca at 2.58 Å, 2 K at 2.98–3.10 Å
O ×1 at 0.0331 0.1906 0.8097; neighbours 1 W at 1.98 Å, 1 Ca at 2.29 Å, 1 La at 2.30 Å, 2 K at 3.00–3.15 Å
O ×1 at 0.1651 0.7116 0.4725; neighbours 1 W at 1.93 Å, 1 La at 2.33 Å, 1 Ca at 2.35 Å, 1 K at 2.72 Å
O ×1 at 0.1862 0.2827 0.5387; neighbours 1 W at 1.89 Å, 1 Ca at 2.40 Å, 1 La at 2.45 Å, 1 K at 2.75 Å
O ×1 at 0.7736 0.7947 0.5218; neighbours 1 W at 1.89 Å, 1 La at 2.39 Å, 2 K at 2.66–2.76 Å, 1 Ca at 2.97 Å
O ×1 at 0.7903 0.2411 0.4733; neighbours 1 W at 1.96 Å, 1 La at 2.38 Å, 2 Ca at 2.65–2.79 Å, 2 K at 2.75–3.01 Å
O ×1 at 0.1897 0.5244 0.2264; neighbours 1 W at 1.91 Å, 1 La at 2.36 Å, 2 K at 2.58–3.00 Å, 1 Ca at 2.63 Å
O ×1 at 0.7921 0.4910 0.2905; neighbours 1 W at 2.07 Å, 2 Ca at 2.27–2.48 Å, 1 La at 2.35 Å, 2 K at 2.84–3.55 Å
O ×1 at 0.2193 0.4566 0.8151; neighbours 1 W at 1.85 Å, 1 La at 2.38 Å, 2 K at 2.58–2.70 Å
O ×1 at 0.8072 0.5299 0.6961; neighbours 1 W at 1.98 Å, 2 Ca at 2.43–2.55 Å, 1 La at 2.44 Å, 1 K at 2.93 Å
O ×1 at 0.4601 0.6963 0.3032; neighbours 1 W at 1.87 Å, 1 Ca at 2.51 Å, 1 La at 2.56 Å, 2 K at 2.96–3.09 Å
O ×1 at 0.5254 0.6904 0.6957; neighbours 1 W at 2.01 Å, 1 La at 2.29 Å, 1 Ca at 2.33 Å, 2 K at 3.04–3.07 Å
O ×1 at 0.5290 0.3091 0.3060; neighbours 1 W at 1.97 Å, 1 Ca at 2.28 Å, 1 La at 2.28 Å, 2 K at 3.00 Å
O ×1 at 0.4738 0.2897 0.7002; neighbours 1 W at 1.88 Å, 1 La at 2.52 Å, 1 Ca at 2.55 Å, 2 K at 2.92–3.09 Å
Volume 143.6 Å³ per formula unit, formation energy -661 kcal/mol

---

KBi5Nb4O18
Space group Cm (No. 8), 56 atoms in the conventional cell
Cell: a = 5.526 Å, b = 24.781 Å, c = 5.562 Å, β = 91.37 °
K ×2 at 0.2383 0.5000 0.4572; neighbours 12 O at 2.63–3.24 Å
Nb ×4 at 0.2364 0.5864 0.9534; neighbours 6 O at 1.83–2.18 Å
Nb ×4 at 0.2417 0.9132 0.4592; neighbours 6 O at 1.84–2.19 Å
Bi ×2 at 0.6971 0.5000 0.0039; neighbours 8 O at 2.15–2.91 Å
Bi ×4 at 0.2608 0.7999 0.0360; neighbours 6 O at 2.15–2.81 Å
Bi ×4 at 0.2306 0.6999 0.5368; neighbours 6 O at 2.15–2.70 Å
O ×4 at 0.2212 0.6609 0.9201; neighbours 1 Nb at 1.86 Å, 2 Bi at 2.34–2.81 Å
O ×4 at 0.2870 0.8393 0.4238; neighbours 1 Nb at 1.86 Å, 2 Bi at 2.37–2.70 Å
O ×4 at 0.0507 0.9172 0.1362; neighbours 2 Nb at 1.99–2.06 Å, 1 Bi at 2.33 Å, 1 K at 3.24 Å
O ×4 at 0.4750 0.5855 0.6500; neighbours 2 Nb at 1.84–2.17 Å, 1 K at 2.70 Å
O ×4 at 0.0090 0.7511 0.2343; neighbours 4 Bi at 2.15–2.61 Å
O ×4 at 0.4908 0.7498 0.7358; neighbours 4 Bi at 2.15–2.53 Å
O ×4 at 0.5320 0.9224 0.2045; neighbours 2 Nb at 1.83–2.18 Å, 1 K at 2.63 Å, 1 Bi at 2.88 Å
O ×4 at 0.9799 0.5717 0.7056; neighbours 2 Nb at 1.91–1.99 Å, 1 K at 2.68 Å, 1 Bi at 2.91 Å
O ×2 at 0.8101 0.0000 0.9436; neighbours 1 Bi at 2.16 Å, 2 Nb at 2.18 Å, 2 K at 2.73–2.89 Å
O ×2 at 0.2243 0.0000 0.3900; neighbours 1 Bi at 2.15 Å, 2 Nb at 2.19 Å, 2 K at 2.72–2.86 Å
Volume 380.8 Å³ per formula unit, formation energy -1381 kcal/mol

---

SrSnP2O8
Space group C2/c (No. 15), 48 atoms in the conventional cell
Cell: a = 16.612 Å, b = 5.210 Å, c = 8.067 Å, β = 115.89 °
Sr ×4 at 0.0000 0.1818 0.7500; neighbours 8 O at 2.59–2.73 Å
Sn ×4 at 0.7500 0.2500 0.5000; neighbours 6 O at 1.98–2.05 Å
P ×8 at 0.8584 0.7384 0.7412; neighbours 4 O at 1.50–1.56 Å
O ×8 at 0.7786 0.7298 0.7865; neighbours 1 P at 1.52 Å, 1 Sn at 1.98 Å
O ×8 at 0.9489 0.7797 0.8987; neighbours 1 P at 1.50 Å, 2 Sr at 2.59–2.73 Å
O ×8 at 0.8582 0.4802 0.6439; neighbours 1 P at 1.56 Å, 1 Sn at 2.05 Å, 1 Sr at 2.63 Å
O ×8 at 0.8415 0.9601 0.6008; neighbours 1 P at 1.55 Å, 1 Sn at 2.04 Å, 1 Sr at 2.64 Å
Volume 157.0 Å³ per formula unit, formation energy -751 kcal/mol

---

Tb12Ge5S28
Space group P1 (No. 1), 45 atoms in the conventional cell
Cell: a = 9.775 Å, b = 11.324 Å, c = 11.339 Å, α = 60.91 °, β = 64.47 °, γ = 64.45 °
Tb ×1 at 0.2305 0.9287 0.7039; neighbours 8 S at 2.77–2.99 Å
Tb ×1 at 0.2192 0.4662 0.1831; neighbours 8 S at 2.67–3.63 Å
Tb ×1 at 0.6498 0.7036 0.4250; neighbours 8 S at 2.67–3.59 Å
Tb ×1 at 0.6352 0.1845 0.9535; neighbours 8 S at 2.73–3.03 Å
Tb ×1 at 0.1331 0.7472 0.4684; neighbours 8 S at 2.69–3.56 Å
Tb ×1 at 0.1309 0.2316 0.0037; neighbours 8 S at 2.74–2.97 Å
Tb ×1 at 0.7794 0.0417 0.3061; neighbours 8 S at 2.66–3.04 Å
Tb ×1 at 0.7775 0.5715 0.7958; neighbours 8 S at 2.75–3.30 Å
Tb ×1 at 0.3670 0.3147 0.5429; neighbours 8 S at 2.77–3.30 Å
Tb ×1 at 0.3447 0.8072 0.0657; neighbours 8 S at 2.68–3.05 Å
Tb ×1 at 0.8587 0.2737 0.5037; neighbours 8 S at 2.76–3.27 Å
Tb ×1 at 0.8699 0.7625 0.0193; neighbours 8 S at 2.68–3.09 Å
Ge ×1 at 0.3341 0.0851 0.2550; neighbours 4 S at 2.17–2.23 Å
Ge ×1 at 0.3340 0.5775 0.7461; neighbours 4 S at 2.18–2.22 Å
Ge ×1 at 0.6667 0.0029 0.6660; neighbours 4 S at 2.17–2.22 Å
Ge ×1 at 0.6663 0.5023 0.1629; neighbours 4 S at 2.18–2.22 Å
Ge ×1 at 0.0017 0.2265 0.7737; neighbours 6 S at 2.38–2.48 Å
S ×1 at 0.1003 0.2428 0.2528; neighbours 1 Ge at 2.21 Å, 3 Tb at 2.77–2.87 Å
S ×1 at 0.0958 0.7276 0.7386; neighbours 1 Ge at 2.22 Å, 3 Tb at 2.83–3.09 Å
S ×1 at 0.4740 0.2140 0.2230; neighbours 1 Ge at 2.22 Å, 3 Tb at 2.85–3.04 Å
S ×1 at 0.4912 0.6952 0.7069; neighbours 1 Ge at 2.22 Å, 3 Tb at 2.77–2.91 Å
S ×1 at 0.4168 0.0434 0.0587; neighbours 1 Ge at 2.23 Å, 3 Tb at 2.73–3.01 Å
S ×1 at 0.4263 0.5427 0.5470; neighbours 1 Ge at 2.21 Å, 3 Tb at 2.90–2.97 Å
S ×1 at 0.9022 0.0095 0.5142; neighbours 1 Ge at 2.21 Å, 3 Tb at 2.78–2.98 Å
S ×1 at 0.9039 0.5068 0.0114; neighbours 1 Ge at 2.22 Å, 3 Tb at 2.81–2.96 Å
S ×1 at 0.5167 0.0346 0.5460; neighbours 1 Ge at 2.22 Å, 3 Tb at 2.82–2.99 Å
S ×1 at 0.5228 0.5382 0.0356; neighbours 1 Ge at 2.21 Å, 3 Tb at 2.78–2.96 Å
S ×1 at 0.5759 0.2016 0.7040; neighbours 1 Ge at 2.22 Å, 3 Tb at 2.80–3.03 Å
S ×1 at 0.5764 0.6988 0.2029; neighbours 1 Ge at 2.21 Å, 3 Tb at 2.80–2.93 Å
S ×1 at 0.3324 0.8942 0.4414; neighbours 1 Ge at 2.17 Å, 3 Tb at 2.87–2.91 Å
S ×1 at 0.3341 0.3912 0.9385; neighbours 1 Ge at 2.18 Å, 3 Tb at 2.88–2.91 Å
S ×1 at 0.6734 0.3066 0.3465; neighbours 1 Ge at 2.18 Å, 3 Tb at 2.85–2.92 Å
S ×1 at 0.6604 0.8198 0.8611; neighbours 1 Ge at 2.17 Å, 3 Tb at 2.88–2.97 Å
S ×1 at 0.1419 0.2204 0.5449; neighbours 1 Ge at 2.38 Å, 4 Tb at 2.76–3.63 Å
S ×1 at 0.1656 0.7364 0.9961; neighbours 4 Tb at 2.68–2.91 Å
S ×1 at 0.7352 0.9177 0.1822; neighbours 4 Tb at 2.66–2.97 Å
S ×1 at 0.7665 0.3872 0.7076; neighbours 1 Ge at 2.39 Å, 4 Tb at 2.77–3.59 Å
S ×1 at 0.0958 0.9503 0.2163; neighbours 4 Tb at 2.68–2.97 Å
S ×1 at 0.0955 0.4115 0.7308; neighbours 1 Ge at 2.40 Å, 4 Tb at 2.77–3.56 Å
S ×1 at 0.8401 0.7430 0.5161; neighbours 4 Tb at 2.69–3.02 Å
S ×1 at 0.8457 0.2375 0.0086; neighbours 1 Ge at 2.47 Å, 4 Tb at 2.74–3.30 Å
S ×1 at 0.2446 0.0688 0.8414; neighbours 1 Ge at 2.45 Å, 4 Tb at 2.78–3.30 Å
S ×1 at 0.2589 0.5627 0.3360; neighbours 4 Tb at 2.67–3.05 Å
S ×1 at 0.9078 0.0368 0.8089; neighbours 1 Ge at 2.48 Å, 4 Tb at 2.76–3.27 Å
S ×1 at 0.9012 0.5336 0.3073; neighbours 4 Tb at 2.67–3.07 Å
Volume 949.7 Å³ per formula unit, formation energy -1816 kcal/mol

---

# Relaxed crystal structure (±0.03 eV per atom)

### Ag10Si4O13
Space group P-1 (No. 2), 54 atoms in the conventional cell
Cell: a = 7.975 Å, b = 9.139 Å, c = 11.281 Å, α = 112.56 °, β = 98.30 °, γ = 101.34 °
Si ×2; neighbours 4 O at 1.61–1.66 Å
Si ×2; neighbours 4 O at 1.60–1.66 Å
Si ×2; neighbours 4 O at 1.62–1.67 Å
Si ×2; neighbours 4 O at 1.62–1.65 Å
Ag ×2; neighbours 3 O at 2.15–2.50 Å
Ag ×2; neighbours 4 O at 2.26–2.66 Å
Ag ×2; neighbours 3 O at 2.24–2.29 Å
Ag ×2; neighbours 4 O at 2.20–2.69 Å
Ag ×2; neighbours 4 O at 2.20–2.71 Å
Ag ×2; neighbours 4 O at 2.22–2.49 Å
Ag ×2; neighbours 3 O at 2.15–2.73 Å
Ag ×2; neighbours 5 O at 2.24–2.69 Å
Ag ×2; neighbours 4 O at 2.27–2.72 Å
Ag ×2; neighbours 2 O at 2.16 Å
O ×2; neighbours 1 Si at 1.62 Å, 3 Ag at 2.15–2.73 Å
O ×2; neighbours 1 Si at 1.62 Å, 3 Ag at 2.26–2.49 Å
O ×2; neighbours 1 Si at 1.62 Å, 3 Ag at 2.18–2.45 Å
O ×2; neighbours 1 Si at 1.60 Å, 3 Ag at 2.29–2.33 Å
O ×2; neighbours 2 Si at 1.66 Å, 2 Ag at 2.50–2.66 Å
O ×2; neighbours 1 Si at 1.61 Å, 3 Ag at 2.22–2.38 Å
O ×2; neighbours 1 Si at 1.62 Å, 3 Ag at 2.20–2.40 Å
O ×2; neighbours 2 Si at 1.65–1.67 Å, 1 Ag at 2.72 Å
O ×2; neighbours 1 Si at 1.61 Å, 4 Ag at 2.17–2.69 Å
O ×2; neighbours 1 Si at 1.64 Å, 4 Ag at 2.17–2.66 Å
O ×2; neighbours 1 Si at 1.64 Å, 3 Ag at 2.21–2.33 Å
O ×2; neighbours 1 Si at 1.62 Å, 3 Ag at 2.15–2.69 Å
O ×2; neighbours 2 Si at 1.63 Å, 1 Ag at 2.71 Å
Volume 361.1 Å³ per formula unit, formation energy -39.86 eV per formula unit